Crystal structures (calculated, from a machine-learned potential, ±5 kJ/mol per atom)

MgFe4Sb4S4
Space group P-1 (No. 2), 13 atoms in the conventional cell
Cell: a = 6.002 Å, b = 6.147 Å, c = 6.314 Å, α = 71.17 °, β = 89.81 °, γ = 88.47 °
Mg ×1 at 0.0000 0.0000 0.5000
Fe ×2 at 0.0131 0.7254 0.2789
Fe ×2 at 0.4831 0.6982 0.8024
Sb ×2 at 0.6056 0.8437 0.3681
Sb ×2 at 0.8443 0.8406 0.9065
S ×2 at 0.6479 0.3565 0.8405
S ×2 at 0.1381 0.6193 0.6718
Volume 220.4 Å³ per formula unit, formation energy -297 kJ/mol

MgFeTiS4
Space group Imma (No. 74), 28 atoms in the conventional cell
Cell: a = 7.181 Å, b = 7.248 Å, c = 10.408 Å
Mg ×4 at 0.0000 0.7500 0.6165
Ti ×4 at 0.7500 0.2500 0.7500
Fe ×4 at 0.0000 0.0000 0.0000
S ×8 at 0.0000 0.4817 0.7555
S ×8 at 0.2695 0.2500 0.5169
Volume 135.4 Å³ per formula unit, formation energy -790 kJ/mol

Mg2FeTi3S8
Space group R-3m (No. 166), 42 atoms in the conventional cell
Cell: a = 7.214 Å, c = 18.075 Å
Mg ×6 at 0.0000 0.0000 0.8762
Ti ×9 at 0.8333 0.6667 0.6667
Fe ×3 at 0.6667 0.3333 0.8333
S ×6 at 0.0000 0.0000 0.7422
S ×18 at 0.5127 0.0255 0.7453
Volume 271.5 Å³ per formula unit, formation energy -1843 kJ/mol

Mg2Fe3VS8
Space group R-3m (No. 166), 42 atoms in the conventional cell
Cell: a = 7.077 Å, c = 17.104 Å
Mg ×6 at 0.0000 0.0000 0.8753
V ×3 at 0.6667 0.3333 0.8333
Fe ×9 at 0.8333 0.1667 0.6667
S ×18 at 0.8171 0.1829 0.9249
S ×6 at 0.6667 0.3333 0.5989
Volume 247.3 Å³ per formula unit, formation energy -1085 kJ/mol

MgFeWS4
Space group Cm (No. 8), 28 atoms in the conventional cell
Cell: a = 12.103 Å, b = 6.804 Å, c = 7.278 Å, β = 122.53 °
Mg ×2 at 0.4718 0.5000 0.4181
Mg ×2 at 0.1301 0.0000 0.9255
Fe ×2 at 0.0286 0.5000 0.4773
Fe ×2 at 0.4714 0.0000 0.9267
W ×4 at 0.2310 0.2973 0.4815
S ×2 at 0.2302 0.5000 0.2121
S ×4 at 0.4756 0.7506 0.6916
S ×2 at 0.2707 0.0000 0.3053
S ×4 at 0.0036 0.2627 0.2190
S ×2 at 0.2481 0.5000 0.7551
S ×2 at 0.2284 0.0000 0.6956
Volume 126.3 Å³ per formula unit, formation energy -552 kJ/mol

MgZn2Fe4S8
Space group Cm (No. 8), 30 atoms in the conventional cell
Cell: a = 14.119 Å, b = 6.916 Å, c = 6.916 Å, β = 119.29 °
Mg ×2 at 0.8753 0.5000 0.1284
Zn ×2 at 0.8753 0.0000 0.6236
Zn ×2 at 0.6253 0.5000 0.3769
Fe ×2 at 0.5639 0.0000 0.5653
Fe ×4 at 0.6872 0.7526 0.9360
Fe ×2 at 0.5629 0.0000 0.0593
S ×2 at 0.7482 0.0000 0.2261
S ×4 at 0.5171 0.7713 0.2665
S ×2 at 0.7319 0.5000 0.2101
S ×2 at 0.7489 0.0000 0.7688
S ×4 at 0.5020 0.7711 0.7506
S ×2 at 0.7349 0.5000 0.7558
Volume 294.5 Å³ per formula unit, formation energy -810 kJ/mol

MgZn2Fe4S8
Space group R-3m (No. 166), 45 atoms in the conventional cell
Cell: a = 7.072 Å, c = 18.377 Å
Mg ×3 at 0.0000 0.0000 0.5000
Zn ×6 at 0.0000 0.0000 0.3545
Fe ×9 at 0.5000 0.0000 0.5000
Fe ×3 at 0.6667 0.3333 0.3333
S ×18 at 0.8289 0.6578 0.4185
S ×6 at 0.3333 0.6667 0.4336
Volume 265.3 Å³ per formula unit, formation energy -965 kJ/mol

Mg6FeSb
Space group Amm2 (No. 38), 16 atoms in the conventional cell
Cell: a = 4.965 Å, b = 6.258 Å, c = 10.655 Å
Mg ×4 at 0.5000 0.7473 0.0848
Mg ×4 at 0.0000 0.7642 0.9146
Mg ×2 at 0.0000 0.5000 0.1717
Mg ×2 at 0.0000 0.5000 0.6624
Fe ×2 at 0.5000 0.5000 0.3347
Sb ×2 at 0.5000 0.5000 0.8328
Volume 165.5 Å³ per formula unit, formation energy 53 kJ/mol